Crystal structures of Cr2N2O7 (calculated, from a machine-learned potential, ±7 meV/atom)

A) C2/c, 187.5 Å³ per formula unit, relative energy 0 meV/atom
   Cr: 4 O at 1.60–2.06 Å
   N: 1 O at 1.15 Å
   O: 1 Cr at 1.61 Å
   O: 1 N at 1.15 Å, 1 Cr at 2.06 Å
   O: 1 Cr at 1.60 Å
   O: 2 Cr at 1.75 Å
B) C2/c, 166.8 Å³ per formula unit, relative energy 0 meV/atom
   Cr: 4 O at 1.59–2.06 Å
   N: 1 O at 1.16 Å
   O: 1 Cr at 1.59 Å
   O: 1 Cr at 1.61 Å
   O: 1 N at 1.16 Å, 1 Cr at 2.06 Å
   O: 2 Cr at 1.78 Å

Crystal structures of Cr2O3 (±0.8 kcal/mol)

1) P1, 56.0 Å³ per formula unit, relative energy 47.0 kcal/mol
   Cr: 4 to 6 O at 1.71–2.33 Å, 0 to 2 Cr at 2.49–2.60 Å
   O: 2 to 5 Cr at 1.71–2.33 Å

2) R-3c, 47.9 Å³ per formula unit, relative energy 0.0 kcal/mol
   Cr: 6 O at 1.96–2.01 Å
   O: 4 Cr at 1.96–2.01 Å

3) P1, 51.7 Å³ per formula unit, relative energy 38.8 kcal/mol
   Cr: 4 to 6 O at 1.82–2.45 Å, 0 to 1 Cr at 2.48 Å
   O: 3 to 5 Cr at 1.82–2.45 Å